Crystal structures (computed, from a machine-learned potential, ±0.05 eV per atom)

### LiRh2P
Space group Fm-3m (No. 225), 16 atoms in the conventional cell
Cell: a = 5.690 Å
Li ×4; neighbours 8 Rh at 2.46 Å, 6 P at 2.85 Å
P ×4; neighbours 8 Rh at 2.46 Å, 6 Li at 2.85 Å
Rh ×8; neighbours 4 P at 2.46 Å, 4 Li at 2.46 Å, 6 Rh at 2.85 Å
Volume 46.1 Å³ per formula unit, formation energy -2.60 eV per formula unit
Same arrangement of atoms: NaPd2Zn, TiCu2In, MnRu2Sn, ZrMnRh2

---

### LiRu2P
Space group Imm2 (No. 44), 8 atoms in the conventional cell
Cell: a = 2.870 Å, b = 7.316 Å, c = 4.720 Å
Li ×2; neighbours 8 Ru at 2.44–3.31 Å, 2 P at 2.46 Å, 2 Li at 2.87 Å
P ×2; neighbours 6 Ru at 2.34–2.52 Å, 2 Li at 2.46 Å
Ru ×4; neighbours 3 P at 2.34–2.52 Å, 4 Li at 2.44–3.31 Å, 7 Ru at 2.80–3.23 Å
Volume 49.5 Å³ per formula unit, formation energy -0.89 eV per formula unit

---

### Li3PS4
Space group Pnma (No. 62), 32 atoms in the conventional cell
Cell: a = 13.279 Å, b = 7.804 Å, c = 6.075 Å
Li ×8; neighbours 4 S at 2.34–2.46 Å
Li ×4; neighbours 4 S at 2.37–2.60 Å
P ×4; neighbours 4 S at 2.03 Å
S ×4; neighbours 1 P at 2.05 Å, 3 Li at 2.34–2.37 Å
S ×8; neighbours 1 P at 2.04 Å, 3 Li at 2.42–2.55 Å
S ×4; neighbours 1 P at 2.03 Å, 3 Li at 2.39–2.60 Å
Volume 157.4 Å³ per formula unit, formation energy -8.66 eV per formula unit

---

### Li7P3S11
Space group P-1 (No. 2), 42 atoms in the conventional cell
Cell: a = 6.245 Å, b = 11.976 Å, c = 12.417 Å, α = 107.73 °, β = 102.45 °, γ = 102.11 °
Li ×2; neighbours 5 S at 2.48–2.68 Å
Li ×2; neighbours 4 S at 2.44–2.52 Å
Li ×2; neighbours 4 S at 2.42–2.56 Å
Li ×2; neighbours 4 S at 2.36–2.46 Å
Li ×2; neighbours 4 S at 2.42–2.56 Å
Li ×2; neighbours 4 S at 2.40–2.50 Å
Li ×2; neighbours 4 S at 2.41–2.59 Å
P ×2; neighbours 4 S at 2.01–2.11 Å
P ×2; neighbours 4 S at 1.99–2.15 Å
P ×2; neighbours 4 S at 2.04 Å
S ×2; neighbours 1 P at 2.00 Å, 3 Li at 2.46–2.60 Å
S ×2; neighbours 1 P at 2.03 Å, 3 Li at 2.50–2.59 Å
S ×2; neighbours 2 P at 2.11–2.15 Å
S ×2; neighbours 1 P at 1.99 Å, 2 Li at 2.42 Å
S ×2; neighbours 1 P at 2.01 Å, 3 Li at 2.42–2.68 Å
S ×2; neighbours 1 P at 2.04 Å, 3 Li at 2.46–2.56 Å
S ×2; neighbours 1 P at 2.04 Å, 3 Li at 2.46–2.56 Å
S ×2; neighbours 1 P at 2.04 Å, 3 Li at 2.36–2.48 Å
S ×2; neighbours 1 P at 2.03 Å, 3 Li at 2.41–2.48 Å
S ×2; neighbours 1 P at 2.04 Å, 3 Li at 2.45–2.48 Å
S ×2; neighbours 1 P at 2.05 Å, 3 Li at 2.40–2.54 Å
Volume 412.5 Å³ per formula unit, formation energy -20.83 eV per formula unit

---

### Li7PS6
Space group Pna2_1 (No. 33), 56 atoms in the conventional cell
Cell: a = 14.027 Å, b = 7.001 Å, c = 9.774 Å
Li ×4; neighbours 4 S at 2.38–2.62 Å
Li ×4; neighbours 4 S at 2.40–2.48 Å
Li ×4; neighbours 4 S at 2.43–2.79 Å
Li ×4; neighbours 4 S at 2.39–2.85 Å
Li ×4; neighbours 4 S at 2.38–2.53 Å
Li ×4; neighbours 4 S at 2.40–2.50 Å
Li ×4; neighbours 4 S at 2.39–2.47 Å
P ×4; neighbours 4 S at 2.03 Å
S ×4; neighbours 7 Li at 2.41–2.49 Å
S ×4; neighbours 1 P at 2.03 Å, 3 Li at 2.39–2.50 Å
S ×4; neighbours 7 Li at 2.39–2.53 Å
S ×4; neighbours 1 P at 2.03 Å, 4 Li at 2.42–2.85 Å
S ×4; neighbours 1 P at 2.04 Å, 3 Li at 2.38–2.40 Å
S ×4; neighbours 1 P at 2.05 Å, 4 Li at 2.44–2.68 Å
Volume 239.9 Å³ per formula unit, formation energy -17.76 eV per formula unit

---

### Li3PS4
Space group I-42m (No. 121), 16 atoms in the conventional cell
Cell: a = 5.510 Å, c = 10.052 Å
Li ×2; neighbours 4 S at 2.52 Å
Li ×4; neighbours 4 S at 2.38 Å
P ×2; neighbours 4 S at 2.04 Å
S ×8; neighbours 1 P at 2.04 Å, 3 Li at 2.38–2.52 Å
Volume 152.6 Å³ per formula unit, formation energy -8.78 eV per formula unit

---

### Li48P16S61
Space group Pm (No. 6), 125 atoms in the conventional cell
Cell: a = 12.152 Å, b = 15.984 Å, c = 12.903 Å, β = 90.03 °
Li: neighbours 3 to 5 S at 2.32–2.77 Å
P: neighbours 3 to 4 S at 2.01–2.15 Å
S: neighbours 1 P at 2.01–2.15 Å, 2 to 4 Li at 2.32–2.77 Å
Volume 2506.2 Å³ per formula unit, formation energy -135.13 eV per formula unit

---

### Li10SiP2S12
Space group P1 (No. 1), 50 atoms in the conventional cell
Cell: a = 8.538 Å, b = 8.699 Å, c = 12.714 Å, α = 92.12 °, β = 90.49 °, γ = 90.04 °
Li ×1; neighbours 5 S at 2.45–2.77 Å
Li ×1; neighbours 5 S at 2.51–2.93 Å
Li ×1; neighbours 6 S at 2.50–2.91 Å
Li ×1; neighbours 6 S at 2.49–2.77 Å
Li ×1; neighbours 4 S at 2.32–2.43 Å
Li ×1; neighbours 4 S at 2.47–2.57 Å
Li ×1; neighbours 4 S at 2.36–2.47 Å
Li ×1; neighbours 6 S at 2.45–2.77 Å
Li ×1; neighbours 4 S at 2.33–2.49 Å
Li ×1; neighbours 4 S at 2.42–2.85 Å
Li ×1; neighbours 4 S at 2.33–2.59 Å
Li ×1; neighbours 4 S at 2.41–2.63 Å
Li ×1; neighbours 4 S at 2.44–2.53 Å
Li ×1; neighbours 4 S at 2.35–2.51 Å
Li ×1; neighbours 4 S at 2.36–2.52 Å
Li ×1; neighbours 4 S at 2.41–2.63 Å
Li ×1; neighbours 4 S at 2.44–2.54 Å
Li ×1; neighbours 4 S at 2.41–2.57 Å
Li ×1; neighbours 5 S at 2.38–2.97 Å
Li ×1; neighbours 4 S at 2.42–2.56 Å
Si ×1; neighbours 4 S at 2.11–2.14 Å
Si ×1; neighbours 4 S at 2.11–2.15 Å
P ×1; neighbours 4 S at 2.01–2.05 Å
P ×1; neighbours 4 S at 2.02–2.05 Å
P ×1; neighbours 4 S at 2.04–2.06 Å
P ×1; neighbours 4 S at 2.04 Å
S ×1; neighbours 1 P at 2.03 Å, 4 Li at 2.33–2.97 Å
S ×1; neighbours 1 P at 2.04 Å, 4 Li at 2.48–2.74 Å
S ×1; neighbours 1 P at 2.04 Å, 4 Li at 2.42–2.77 Å
S ×1; neighbours 1 P at 2.05 Å, 4 Li at 2.48–2.64 Å
S ×1; neighbours 1 P at 2.04 Å, 4 Li at 2.53–2.76 Å
S ×1; neighbours 1 P at 2.02 Å, 3 Li at 2.32–2.69 Å
S ×1; neighbours 1 P at 2.05 Å, 4 Li at 2.41–2.79 Å
S ×1; neighbours 1 P at 2.01 Å, 3 Li at 2.36–2.50 Å
S ×1; neighbours 1 Si at 2.14 Å, 4 Li at 2.40–2.60 Å
S ×1; neighbours 1 Si at 2.14 Å, 4 Li at 2.50–2.77 Å
S ×1; neighbours 1 P at 2.05 Å, 2 Li at 2.50–2.57 Å
S ×1; neighbours 1 P at 2.04 Å, 3 Li at 2.50–2.52 Å
S ×1; neighbours 1 P at 2.04 Å, 4 Li at 2.57–2.77 Å
S ×1; neighbours 1 P at 2.04 Å, 3 Li at 2.40–2.53 Å
S ×1; neighbours 1 Si at 2.15 Å, 4 Li at 2.41–2.53 Å
S ×1; neighbours 1 Si at 2.11 Å, 3 Li at 2.41–2.49 Å
S ×1; neighbours 1 P at 2.04 Å, 3 Li at 2.36–2.49 Å
S ×1; neighbours 1 P at 2.06 Å, 4 Li at 2.56–2.63 Å
S ×1; neighbours 1 Si at 2.11 Å, 4 Li at 2.41–2.57 Å
S ×1; neighbours 1 Si at 2.12 Å, 4 Li at 2.38–2.67 Å
S ×1; neighbours 1 Si at 2.15 Å, 5 Li at 2.49–2.91 Å
S ×1; neighbours 1 Si at 2.13 Å, 4 Li at 2.38–2.52 Å
S ×1; neighbours 1 P at 2.05 Å, 4 Li at 2.49–2.77 Å
S ×1; neighbours 1 P at 2.04 Å, 4 Li at 2.43–2.76 Å
Volume 471.8 Å³ per formula unit, formation energy -29.43 eV per formula unit